# Crystal structure (calculated, ±1.2 kcal/mol per atom)

### DyAuIn
Space group P-62m (No. 189), 9 atoms in the conventional cell
Cell: a = 7.613 Å, c = 3.939 Å
Dy ×3 at 0.5966 0.0000 0.0000; neighbours 5 Au at 3.04–3.07 Å, 6 In at 3.23–3.34 Å, 6 Dy at 3.94–4.01 Å
In ×3 at 0.7392 0.7392 0.5000; neighbours 4 Au at 2.80–2.85 Å, 6 Dy at 3.23–3.34 Å, 2 In at 3.44 Å
Au ×2 at 0.3333 0.6667 0.5000; neighbours 3 In at 2.85 Å, 6 Dy at 3.04 Å
Au ×1 at 0.0000 0.0000 0.0000; neighbours 6 In at 2.80 Å, 3 Dy at 3.07 Å
Volume 65.9 Å³ per formula unit, formation energy -58 kcal/mol
Same arrangement of atoms: DyPdPb, DyCuIn, TbPtIn, ThRhSn